# Relaxed crystal structures (calculated, machine-learned potential, ±1.2 kcal/mol per atom)

### RbKNa2
Space group I4/mmm (No. 139), 8 atoms in the conventional cell
Cell: a = 6.863 Å, c = 9.637 Å
K ×2 at 0.5000 0.5000 0.5000; neighbours 8 Na at 4.19 Å, 6 Rb at 4.82–4.85 Å
Rb ×2 at 0.5000 0.5000 0.0000; neighbours 8 Na at 4.19 Å, 6 K at 4.82–4.85 Å
Na ×4 at 0.0000 0.5000 0.2500; neighbours 4 Rb at 4.19 Å, 4 K at 4.19 Å
Volume 226.9 Å³ per formula unit, formation energy 2 kcal/mol

### K3NaS2
Space group P3m1 (No. 156), 6 atoms in the conventional cell
Cell: a = 5.036 Å, c = 7.047 Å
K ×1 at 0.0000 0.0000 0.4985; neighbours 6 S at 3.39–3.41 Å
K ×1 at 0.0000 0.0000 0.0015; neighbours 6 S at 3.40 Å
K ×1 at 0.3333 0.6667 0.7497; neighbours 5 S at 2.91–3.53 Å
Na ×1 at 0.6667 0.3333 0.2489; neighbours 4 S at 2.91–3.51 Å
S ×1 at 0.3333 0.6667 0.2503; neighbours 3 Na at 2.91 Å, 8 K at 3.39–3.53 Å
S ×1 at 0.6667 0.3333 0.7511; neighbours 9 K at 2.91–3.41 Å, 1 Na at 3.51 Å
Volume 154.8 Å³ per formula unit, formation energy -164 kcal/mol

### KNa4SnSb3
Space group P2_1/c (No. 14), 36 atoms in the conventional cell
Cell: a = 9.072 Å, b = 8.229 Å, c = 17.144 Å, β = 121.50 °
K ×4 at 0.5889 0.0229 0.9126; neighbours 6 Sb at 3.43–4.18 Å, 7 Na at 3.61–4.55 Å, 2 Sn at 3.73–3.76 Å, 1 K at 4.10 Å
Na ×4 at 0.9294 0.9932 0.2583; neighbours 5 Sb at 3.15–3.79 Å, 5 Na at 3.50–3.92 Å, 2 Sn at 3.60–3.77 Å, 1 K at 4.04 Å
Na ×4 at 0.3305 0.1266 0.2595; neighbours 4 Sb at 3.09–3.20 Å, 5 Na at 3.44–3.79 Å, 2 K at 3.61–3.78 Å, 1 Sn at 3.63 Å
Na ×4 at 0.6628 0.1627 0.5825; neighbours 4 Sb at 3.14–3.22 Å, 6 Na at 3.50–3.92 Å, 2 K at 3.69–3.77 Å
Na ×4 at 0.7246 0.9482 0.4044; neighbours 4 Sb at 3.22–3.62 Å, 5 Na at 3.44–3.84 Å, 1 Sn at 3.77 Å, 2 K at 4.09–4.55 Å
Sn ×4 at 0.0196 0.8468 0.0894; neighbours 4 Sb at 2.79–2.90 Å, 4 Na at 3.60–3.77 Å, 2 K at 3.73–3.76 Å
Sb ×4 at 0.9867 0.1973 0.0777; neighbours 2 Sn at 2.86–2.90 Å, 5 Na at 3.10–3.79 Å, 2 K at 3.52–4.18 Å
Sb ×4 at 0.7305 0.7882 0.5838; neighbours 1 Sn at 2.80 Å, 6 Na at 3.09–3.45 Å, 2 K at 3.59–3.65 Å
Sb ×4 at 0.6667 0.2401 0.2617; neighbours 1 Sn at 2.79 Å, 6 Na at 3.15–3.62 Å, 2 K at 3.43–3.59 Å
Volume 272.8 Å³ per formula unit, formation energy -99 kcal/mol

### KNaSe
Space group Pnma (No. 62), 12 atoms in the conventional cell
Cell: a = 7.993 Å, b = 4.767 Å, c = 8.594 Å
K ×4 at 0.0124 0.7500 0.6854; neighbours 6 Se at 3.29–4.06 Å
Na ×4 at 0.6466 0.7500 0.4251; neighbours 4 Se at 2.90–2.95 Å
Se ×4 at 0.2794 0.7500 0.3945; neighbours 4 Na at 2.90–2.95 Å, 6 K at 3.29–4.06 Å
Volume 81.9 Å³ per formula unit, formation energy -91 kcal/mol

### KNaSe
Space group F-43m (No. 216), 12 atoms in the conventional cell
Cell: a = 6.887 Å
K ×4 at 0.7500 0.7500 0.7500; neighbours 6 Se at 3.44 Å
Na ×4 at 0.0000 0.5000 0.5000; neighbours 4 Se at 2.98 Å
Se ×4 at 0.2500 0.7500 0.7500; neighbours 4 Na at 2.98 Å, 6 K at 3.44 Å
Volume 81.7 Å³ per formula unit, formation energy -78 kcal/mol

### K3NaSn3Se8
Space group P4/nbm (No. 125), 30 atoms in the conventional cell, origin choice 2
Cell: a = 8.055 Å, c = 13.655 Å
K ×4 at 0.2500 0.2500 0.7254; neighbours 8 Se at 3.32–3.43 Å
K ×2 at 0.7500 0.7500 0.0000; neighbours 8 Se at 3.56 Å
Na ×2 at 0.2500 0.7500 0.0000; neighbours 4 Se at 2.88 Å
Sn ×4 at 0.7500 0.2500 0.7549; neighbours 4 Se at 2.49–2.61 Å
Sn ×2 at 0.7500 0.2500 0.5000; neighbours 4 Se at 2.53 Å
Se ×8 at 0.5841 0.0841 0.6227; neighbours 2 Sn at 2.53–2.61 Å, 2 K at 3.32 Å
Se ×8 at 0.4330 0.9330 0.8540; neighbours 1 Sn at 2.49 Å, 1 Na at 2.88 Å, 4 K at 3.43–3.56 Å
Volume 443.0 Å³ per formula unit, formation energy -318 kcal/mol
Same arrangement of atoms: K3AgSn3Se8

---

# Relaxed crystal structures (±5 kJ/mol per atom)

### K5NaTi6Se27
Space group P31c (No. 159), 78 atoms in the conventional cell
Cell: a = 13.116 Å, c = 13.842 Å
K ×6 at 0.6239 0.9557 0.5294; neighbours 11 Se at 3.24–4.20 Å
K ×2 at 0.6667 0.3333 0.2079; neighbours 12 Se at 3.51–3.81 Å
K ×2 at 0.3333 0.6667 0.3456; neighbours 12 Se at 3.43–4.06 Å
Na ×2 at 0.0000 0.0000 0.2770; neighbours 6 Se at 2.90 Å
Ti ×6 at 0.9854 0.3385 0.1561; neighbours 7 Se at 2.52–2.74 Å
Ti ×6 at 0.0116 0.3437 0.3976; neighbours 7 Se at 2.51–2.78 Å
Se ×6 at 0.4902 0.6801 0.9437; neighbours 1 Se at 2.36 Å, 1 Ti at 2.58 Å, 2 K at 3.81–4.20 Å
Se ×6 at 0.5582 0.1319 0.6609; neighbours 1 Se at 2.36 Å, 1 Ti at 2.54 Å, 2 K at 3.37–3.43 Å
Se ×6 at 0.5034 0.0154 0.2814; neighbours 1 Se at 2.36 Å, 2 Ti at 2.62–2.64 Å, 4 K at 3.75–4.06 Å
Se ×6 at 0.0812 0.2013 0.6495; neighbours 1 Se at 2.36 Å, 1 Ti at 2.55 Å, 1 Na at 2.90 Å, 1 K at 3.36 Å
Se ×6 at 0.8344 0.2039 0.7747; neighbours 1 Se at 2.35 Å, 2 Ti at 2.53–2.74 Å, 2 K at 3.52–4.12 Å
Se ×6 at 0.8950 0.1122 0.8882; neighbours 1 Se at 2.35 Å, 1 Ti at 2.51 Å, 1 Na at 2.91 Å, 1 K at 3.29 Å
Se ×6 at 0.6696 0.7944 0.0263; neighbours 1 Se at 2.36 Å, 2 Ti at 2.53–2.60 Å, 1 K at 3.29 Å
Se ×6 at 0.3471 0.1600 0.2711; neighbours 1 Se at 2.36 Å, 2 Ti at 2.52–2.78 Å, 2 K at 3.74–3.95 Å
Se ×6 at 0.4873 0.1443 0.0240; neighbours 2 Ti at 2.52 Å, 4 K at 3.24–3.51 Å
Volume 1031.2 Å³ per formula unit, formation energy -3635 kJ/mol

---

### K7Na17Zn4Sn8
Space group P1 (No. 1), 36 atoms in the conventional cell
Cell: a = 9.795 Å, b = 11.266 Å, c = 11.456 Å, α = 60.62 °, β = 89.77 °, γ = 89.53 °
K ×1 at 0.0302 0.6855 0.3562; neighbours 1 Zn at 3.35 Å, 7 Na at 3.57–4.15 Å, 4 Sn at 3.60–3.97 Å, 3 K at 3.74–4.64 Å
K ×1 at 0.5363 0.8141 0.6470; neighbours 1 Zn at 3.36 Å, 7 Na at 3.61–3.96 Å, 4 Sn at 3.64–4.06 Å, 3 K at 3.90–4.62 Å
K ×1 at 0.9676 0.3209 0.6444; neighbours 1 Zn at 3.39 Å, 7 Na at 3.54–4.58 Å, 4 Sn at 3.63–4.01 Å, 3 K at 3.71–4.03 Å
K ×1 at 0.4664 0.1812 0.3539; neighbours 1 Zn at 3.40 Å, 6 Na at 3.57–4.07 Å, 4 Sn at 3.62–4.03 Å, 4 K at 3.69–4.56 Å
K ×1 at 0.3929 0.7973 0.3248; neighbours 4 Sn at 3.62–3.82 Å, 7 Na at 3.65–4.30 Å, 3 K at 3.74–4.56 Å, 1 Zn at 3.89 Å
K ×1 at 0.1079 0.2946 0.3265; neighbours 4 Sn at 3.58–3.76 Å, 7 Na at 3.60–4.30 Å, 3 K at 3.69–4.64 Å, 1 Zn at 3.89 Å
K ×1 at 0.6092 0.2052 0.6722; neighbours 4 Sn at 3.60–3.75 Å, 7 Na at 3.63–4.28 Å, 3 K at 3.71–4.62 Å, 1 Zn at 3.92 Å
Na ×1 at 0.8440 0.0749 0.9868; neighbours 1 Zn at 3.04 Å, 3 Sn at 3.31–3.70 Å, 5 Na at 3.34–3.66 Å, 2 K at 3.73–3.91 Å
Na ×1 at 0.3393 0.4259 0.0096; neighbours 1 Zn at 3.03 Å, 3 Sn at 3.23–3.68 Å, 5 Na at 3.31–3.65 Å, 2 K at 3.74–3.90 Å
Na ×1 at 0.1615 0.9234 0.0099; neighbours 1 Zn at 3.06 Å, 3 Sn at 3.26–3.67 Å, 5 Na at 3.31–3.62 Å, 2 K at 3.76–3.89 Å
Na ×1 at 0.6599 0.5750 0.9915; neighbours 1 Zn at 3.04 Å, 3 Sn at 3.23–3.66 Å, 6 Na at 3.29–3.74 Å, 1 K at 3.72 Å
Na ×1 at 0.3204 0.4284 0.4921; neighbours 2 Zn at 3.15–3.55 Å, 3 Sn at 3.29–3.46 Å, 2 Na at 3.42–4.03 Å, 6 K at 3.62–4.07 Å
Na ×1 at 0.8230 0.0648 0.5094; neighbours 2 Zn at 3.14–3.54 Å, 3 Sn at 3.24–3.53 Å, 3 Na at 3.44–3.78 Å, 5 K at 3.63–4.15 Å
Na ×1 at 0.6874 0.5782 0.5106; neighbours 1 Zn at 3.21 Å, 3 Sn at 3.33–3.39 Å, 3 Na at 3.45–4.03 Å, 5 K at 3.70–3.96 Å
Na ×1 at 0.1696 0.9203 0.4985; neighbours 2 Zn at 3.16–3.50 Å, 3 Sn at 3.32–3.56 Å, 3 Na at 3.36–3.78 Å, 5 K at 3.65–3.98 Å
Na ×1 at 0.2170 0.7389 0.8312; neighbours 1 Zn at 3.06 Å, 3 Sn at 3.24–3.39 Å, 7 Na at 3.31–4.10 Å, 1 K at 3.63 Å
Na ×1 at 0.7220 0.7599 0.1667; neighbours 1 Zn at 3.09 Å, 3 Sn at 3.27–3.36 Å, 5 Na at 3.34–3.59 Å, 2 K at 3.57–3.81 Å
Na ×1 at 0.7781 0.2615 0.1685; neighbours 1 Zn at 3.07 Å, 3 Sn at 3.25–3.38 Å, 6 Na at 3.29–4.14 Å, 2 K at 3.57–3.82 Å
Na ×1 at 0.2746 0.2388 0.8307; neighbours 1 Zn at 3.10 Å, 3 Sn at 3.24–3.38 Å, 6 Na at 3.31–4.15 Å, 2 K at 3.54–3.85 Å
Na ×1 at 0.0233 0.3821 0.9235; neighbours 3 Sn at 3.27–3.32 Å, 7 Na at 3.37–4.10 Å, 2 K at 3.63–4.30 Å
Na ×1 at 0.5273 0.1261 0.0709; neighbours 3 Sn at 3.29–3.41 Å, 5 Na at 3.37–3.96 Å, 3 K at 3.63–4.28 Å
Na ×1 at 0.9763 0.6204 0.0760; neighbours 3 Sn at 3.25–3.37 Å, 7 Na at 3.36–4.14 Å, 2 K at 3.60–3.67 Å
Na ×1 at 0.4740 0.8766 0.9235; neighbours 3 Sn at 3.26–3.36 Å, 6 Na at 3.33–4.15 Å, 3 K at 3.61–4.30 Å
Na ×1 at 0.8899 0.6954 0.6936; neighbours 3 Sn at 3.42–3.54 Å, 7 Na at 3.45–4.12 Å, 3 K at 3.65–4.58 Å
Zn ×1 at 0.4624 0.4884 0.7429; neighbours 2 Sn at 2.58 Å, 4 Na at 3.03–3.55 Å, 2 K at 3.36–3.92 Å
Zn ×1 at 0.9695 0.0155 0.2529; neighbours 2 Sn at 2.55–2.58 Å, 4 Na at 3.04–3.54 Å, 2 K at 3.35–3.89 Å
Zn ×1 at 0.5324 0.5121 0.2582; neighbours 2 Sn at 2.56–2.58 Å, 3 Na at 3.04–3.15 Å, 2 K at 3.40–3.89 Å
Zn ×1 at 0.0336 0.9898 0.7415; neighbours 2 Sn at 2.56–2.58 Å, 4 Na at 3.06–3.50 Å, 1 K at 3.39 Å
Sn ×1 at 0.6978 0.3920 0.8475; neighbours 1 Zn at 2.58 Å, 7 Na at 3.23–3.54 Å, 2 K at 3.66–3.85 Å
Sn ×1 at 0.1977 0.1180 0.1439; neighbours 1 Zn at 2.55 Å, 6 Na at 3.24–3.56 Å, 3 K at 3.63–3.87 Å
Sn ×1 at 0.3034 0.6157 0.1469; neighbours 1 Zn at 2.56 Å, 6 Na at 3.23–3.45 Å, 3 K at 3.64–3.91 Å
Sn ×1 at 0.8063 0.8791 0.8485; neighbours 1 Zn at 2.56 Å, 7 Na at 3.25–3.42 Å, 2 K at 3.73–3.82 Å
Sn ×1 at 0.2176 0.5788 0.6614; neighbours 1 Zn at 2.59 Å, 7 Na at 3.24–3.68 Å, 4 K at 3.60–4.06 Å
Sn ×1 at 0.7286 0.9208 0.3387; neighbours 1 Zn at 2.58 Å, 6 Na at 3.24–3.70 Å, 4 K at 3.62–3.95 Å
Sn ×1 at 0.7759 0.4219 0.3393; neighbours 1 Zn at 2.58 Å, 6 Na at 3.25–3.66 Å, 5 K at 3.58–4.03 Å
Sn ×1 at 0.2768 0.0785 0.6604; neighbours 1 Zn at 2.58 Å, 6 Na at 3.24–3.67 Å, 5 K at 3.60–4.01 Å
Volume 1101.6 Å³ per formula unit, formation energy -699 kJ/mol

---

### KNa2Tl
Space group Imm2 (No. 44), 8 atoms in the conventional cell
Cell: a = 5.221 Å, b = 5.257 Å, c = 10.042 Å
K ×2 at 0.0000 0.0000 0.2496; neighbours 4 Tl at 3.62 Å, 8 Na at 3.63–3.70 Å
Na ×2 at 0.5000 0.5000 0.2506; neighbours 4 Tl at 3.61–3.64 Å, 4 Na at 3.62 Å, 4 K at 3.70 Å
Na ×2 at 0.0000 0.5000 0.0002; neighbours 4 Na at 3.62 Å, 4 K at 3.63 Å, 4 Tl at 3.70 Å
Tl ×2 at 0.5000 0.0000 0.9995; neighbours 8 Na at 3.61–3.70 Å, 4 K at 3.62 Å
Volume 137.8 Å³ per formula unit, formation energy -6 kJ/mol

---

### K9NaTl13
Space group R-3 (No. 148), 69 atoms in the conventional cell
Cell: a = 16.905 Å, c = 9.919 Å
K ×9 at 0.5000 0.5000 0.5000; neighbours 6 Tl at 3.27–3.32 Å, 6 K at 4.15–4.45 Å
K ×18 at 0.2663 0.0480 0.5607; neighbours 7 Tl at 3.71–4.32 Å, 8 K at 4.07–4.45 Å, 1 Na at 4.20 Å
Na ×3 at 0.6667 0.3333 0.8333; neighbours 6 Tl at 3.07 Å, 6 K at 4.20 Å
Tl ×18 at 0.4684 0.2977 0.4063; neighbours 6 Tl at 3.18–3.50 Å, 5 K at 3.27–4.17 Å
Tl ×18 at 0.5600 0.2111 0.5937; neighbours 1 Na at 3.07 Å, 6 Tl at 3.20–3.50 Å, 5 K at 3.32–4.32 Å
Tl ×3 at 0.3333 0.6667 0.6667; neighbours 12 Tl at 3.18–3.23 Å
Volume 818.3 Å³ per formula unit, formation energy -259 kJ/mol